# Crystal structures (computed, ±0.05 eV/atom)

CaMg3
Space group Pm-3m (No. 221), 4 atoms in the conventional cell
Cell: a = 4.767 Å
Ca ×1 at 0.0000 0.0000 0.0000; neighbours 12 Mg at 3.37 Å
Mg ×3 at 0.5000 0.0000 0.5000; neighbours 8 Mg at 3.37 Å, 4 Ca at 3.37 Å
Volume 108.3 Å³ per formula unit, formation energy -0.019 eV/atom

---

RbOsN2
Space group Pbcm (No. 57), 32 atoms in the conventional cell
Cell: a = 7.628 Å, b = 6.206 Å, c = 12.306 Å
Rb ×4 at 0.6336 0.7500 0.0000; neighbours 10 N at 3.14–3.77 Å
Rb ×4 at 0.8955 0.5749 0.2500; neighbours 7 N at 2.93–3.39 Å
Os ×4 at 0.8657 0.2500 0.0000; neighbours 4 N at 1.86 Å
Os ×4 at 0.6120 0.1324 0.2500; neighbours 4 N at 1.85–1.89 Å
N ×4 at 0.5735 0.8337 0.2500; neighbours 2 Os at 1.88 Å, 3 Rb at 2.93–3.15 Å
N ×8 at 0.7255 0.2044 0.3782; neighbours 2 Os at 1.85 Å, 5 Rb at 3.08–3.77 Å
N ×4 at 0.0000 0.5000 0.5000; neighbours 2 Os at 1.86 Å, 4 Rb at 3.20–3.21 Å
Volume 72.8 Å³ per formula unit, formation energy 0.307 eV/atom